Relaxed crystal structures (computed, machine-learned potential, ±6 kJ/mol per atom)

### URh3
Space group Pm-3m (No. 221), 4 atoms in the conventional cell
Cell: a = 3.977 Å
U ×1 at 0.5000 0.5000 0.5000; neighbours 12 Rh at 2.81 Å, 6 U at 3.98 Å
Rh ×3 at 0.5000 0.0000 0.0000; neighbours 4 U at 2.81 Å, 8 Rh at 2.81 Å
Volume 62.9 Å³ per formula unit, formation energy -275 kJ/mol

### VRh3
Space group Pm-3m (No. 221), 4 atoms in the conventional cell
Cell: a = 3.767 Å
V ×1 at 0.5000 0.5000 0.5000; neighbours 12 Rh at 2.66 Å, 6 V at 3.77 Å
Rh ×3 at 0.0000 0.0000 0.5000; neighbours 4 V at 2.66 Å, 8 Rh at 2.66 Å
Volume 53.4 Å³ per formula unit, formation energy -155 kJ/mol

### V3Rh5
Space group Amm2 (No. 38), 16 atoms in the conventional cell
Cell: a = 4.295 Å, b = 5.400 Å, c = 9.251 Å
V ×2 at 0.0000 0.5000 0.4081; neighbours 10 Rh at 2.61–2.70 Å, 8 V at 2.73–3.81 Å
V ×2 at 0.5000 0.5000 0.0825; neighbours 10 Rh at 2.61–2.74 Å, 8 V at 2.70–3.81 Å
V ×2 at 0.5000 0.5000 0.5896; neighbours 8 Rh at 2.62–2.69 Å, 4 V at 2.70–2.73 Å
Rh ×2 at 0.0000 0.5000 0.9154; neighbours 8 Rh at 2.63–2.71 Å, 4 V at 2.65–2.70 Å
Rh ×4 at 0.5000 0.2492 0.8408; neighbours 6 V at 2.61–2.74 Å, 6 Rh at 2.63–2.71 Å
Rh ×4 at 0.0000 0.7498 0.1614; neighbours 6 V at 2.62–2.70 Å, 6 Rh at 2.65–2.71 Å
Volume 107.3 Å³ per formula unit, formation energy -305 kJ/mol

### VRh2Zn
Space group Fm-3m (No. 225), 16 atoms in the conventional cell
Cell: a = 5.980 Å
V ×4 at 0.5000 0.5000 0.5000; neighbours 8 Rh at 2.59 Å, 6 Zn at 2.99 Å
Zn ×4 at 0.0000 0.0000 0.0000; neighbours 8 Rh at 2.59 Å, 6 V at 2.99 Å
Rh ×8 at 0.7500 0.2500 0.7500; neighbours 4 Zn at 2.59 Å, 4 V at 2.59 Å, 6 Rh at 2.99 Å
Volume 53.5 Å³ per formula unit, formation energy -182 kJ/mol

### WRh3
Space group P6_3/mmc (No. 194), 8 atoms in the conventional cell
Cell: a = 5.441 Å, c = 4.331 Å
Rh ×6 at 0.8335 0.6670 0.2500; neighbours 8 Rh at 2.67–2.72 Å, 4 W at 2.68–2.72 Å
W ×2 at 0.3333 0.6667 0.2500; neighbours 12 Rh at 2.68–2.72 Å, 6 W at 3.82 Å
Volume 55.5 Å³ per formula unit, formation energy -108 kJ/mol

### WRh3
Space group P-6m2 (No. 187), 4 atoms in the conventional cell
Cell: a = 2.735 Å, c = 8.732 Å
Rh ×1 at 0.3333 0.6667 0.5000; neighbours 12 Rh at 2.72 Å
Rh ×2 at 0.6667 0.3333 0.2459; neighbours 3 W at 2.67 Å, 9 Rh at 2.72 Å
W ×1 at 0.3333 0.6667 0.0000; neighbours 6 Rh at 2.67 Å, 6 W at 2.74 Å
Volume 56.6 Å³ per formula unit, formation energy -27 kJ/mol

### Y4Rh
Space group Fd-3m (No. 227), 40 atoms in the conventional cell, origin choice 2
Cell: a = 10.782 Å
Y ×32 at 0.7628 0.7628 0.7628; neighbours 1 Rh at 2.57 Å, 12 Y at 3.42–4.20 Å
Rh ×8 at 0.3750 0.3750 0.3750; neighbours 4 Y at 2.57 Å
Volume 156.7 Å³ per formula unit, formation energy 87 kJ/mol

### Y3Rh
Space group Pnma (No. 62), 16 atoms in the conventional cell
Cell: a = 7.170 Å, b = 9.357 Å, c = 6.362 Å
Y ×4 at 0.5360 0.2500 0.1336; neighbours 3 Rh at 2.75–3.89 Å, 12 Y at 3.53–3.98 Å
Y ×8 at 0.6767 0.0639 0.6741; neighbours 3 Rh at 2.84–3.28 Å, 11 Y at 3.48–3.98 Å
Rh ×4 at 0.8847 0.2500 0.9537; neighbours 9 Y at 2.75–3.89 Å
Volume 106.7 Å³ per formula unit, formation energy -187 kJ/mol


Relaxed crystal structures (±0.05 eV per atom)

### YRh5
Space group P6/mmm (No. 191), 6 atoms in the conventional cell
Cell: a = 5.162 Å, c = 4.285 Å
Y ×1 at 0.0000 0.0000 0.0000; neighbours 18 Rh at 2.98–3.35 Å, 2 Y at 4.29 Å
Rh ×2 at 0.3333 0.6667 0.0000; neighbours 9 Rh at 2.61–2.98 Å, 3 Y at 2.98 Å
Rh ×3 at 0.0000 0.5000 0.5000; neighbours 8 Rh at 2.58–2.61 Å, 4 Y at 3.35 Å
Volume 98.9 Å³ per formula unit, formation energy -1.52 eV per formula unit
Same arrangement of atoms: SmCo5, LaIr5, NdCu5, DyCu5

### YRh
Space group Pm-3m (No. 221), 2 atoms in the conventional cell
Cell: a = 3.396 Å
Y ×1 at 0.0000 0.0000 0.0000; neighbours 8 Rh at 2.94 Å, 6 Y at 3.40 Å
Rh ×1 at 0.5000 0.5000 0.5000; neighbours 8 Y at 2.94 Å, 6 Rh at 3.40 Å
Volume 39.2 Å³ per formula unit, formation energy -1.70 eV per formula unit
Same arrangement of atoms: TaCo, PuRu, DyPd, HfOs

### Y3Rh2
Space group I4/mcm (No. 140), 140 atoms in the conventional cell
Cell: a = 11.178 Å, c = 25.116 Å
Y ×4 at 0.5000 0.0000 0.2500; neighbours 4 Rh at 2.92 Å, 10 Y at 3.45–3.64 Å
Y ×8 at 0.5000 0.0000 0.3875; neighbours 6 Rh at 2.85–3.20 Å, 11 Y at 3.45–3.92 Å
Y ×8 at 0.8485 0.3485 0.5000; neighbours 5 Rh at 2.71–4.00 Å, 10 Y at 3.50–3.70 Å
Y ×32 at 0.2110 0.0790 0.3066; neighbours 6 Rh at 2.74–3.46 Å, 9 Y at 3.32–3.92 Å
Y ×32 at 0.0748 0.2046 0.4284; neighbours 6 Rh at 2.88–3.42 Å, 9 Y at 3.44–3.69 Å
Rh ×4 at 0.0000 0.0000 0.2500; neighbours 8 Y at 2.89 Å, 2 Rh at 2.93 Å
Rh ×4 at 0.0000 0.0000 0.5000; neighbours 8 Y at 3.03 Å, 2 Rh at 3.35 Å
Rh ×8 at 0.0000 0.0000 0.3666; neighbours 8 Y at 2.89–2.93 Å, 2 Rh at 2.93–3.35 Å
Rh ×8 at 0.0953 0.5953 0.0000; neighbours 9 Y at 2.83–4.00 Å, 1 Rh at 3.01 Å
Rh ×16 at 0.6551 0.1551 0.3130; neighbours 10 Y at 2.92–3.46 Å, 1 Rh at 3.29 Å
Rh ×16 at 0.8197 0.3197 0.3935; neighbours 8 Y at 2.71–3.25 Å, 1 Rh at 3.29 Å
Volume 112.1 Å³ per formula unit, formation energy -3.57 eV per formula unit
Same arrangement of atoms: Y3Ir2, Er3Ir2, Er3Rh2